# TbA4Al8 (I4/mmm), A = Cr, Mn, Fe and Cu (calculated, machine-learned potential, ±1.2 kcal/mol per atom)

- TbCr4Al8: a 8.927 Å, c 5.072 Å, shortest distance from A 2.54 Å, formation energy from the elements −67 kcal/mol
- TbMn4Al8: a 8.817 Å, c 5.186 Å, shortest distance from A 2.57 Å, formation energy from the elements −103 kcal/mol
- TbFe4Al8: a 8.705 Å, c 5.017 Å, shortest distance from A 2.51 Å, formation energy from the elements −118 kcal/mol
- TbCu4Al8: a 8.756 Å, c 5.122 Å, shortest distance from A 2.55 Å, formation energy from the elements −96 kcal/mol

* * *

# Polymorphs of TbNiAl (±1.9 kJ/mol)

1) Amm2, 52.8 Å³ per formula unit, energy above the lowest 24.3 kJ/mol
   Tb: 5 Ni at 2.90–3.10 Å, 7 Al at 3.10–3.24 Å, 4 Tb at 3.15–3.59 Å
   Tb: 7 Ni at 2.95–3.20 Å, 4 Tb at 3.12–3.25 Å, 5 Al at 3.13 Å
   Al: 2 Ni at 2.55 Å, 4 Al at 2.63–2.67 Å, 6 Tb at 3.13–3.24 Å
   Al: 2 Ni at 2.56 Å, 4 Al at 2.63–2.73 Å, 6 Tb at 3.14–3.21 Å
   Al: 6 Ni at 2.51–2.79 Å, 6 Tb at 3.10–3.13 Å
   Ni: 2 Al at 2.51–2.79 Å, 4 Ni at 2.65–2.76 Å, 6 Tb at 2.90–3.20 Å
   Ni: 4 Al at 2.54–2.56 Å, 2 Ni at 2.76 Å, 6 Tb at 3.07–3.16 Å
2) P-62m, 54.2 Å³ per formula unit, energy above the lowest 0.0 kJ/mol
   Tb: 5 Ni at 2.84–2.94 Å, 6 Al at 3.09–3.18 Å, 6 Tb at 3.65–3.81 Å
   Al: 4 Ni at 2.52–2.75 Å, 2 Al at 2.86 Å, 6 Tb at 3.09–3.18 Å
   Ni: 6 Al at 2.52 Å, 3 Tb at 2.94 Å
   Ni: 3 Al at 2.75 Å, 6 Tb at 2.84 Å
3) Amm2, 52.5 Å³ per formula unit, energy above the lowest 22.2 kJ/mol
   Tb: 5 Ni at 2.94–3.20 Å, 7 Al at 3.12–3.20 Å, 4 Tb at 3.25–3.46 Å
   Tb: 4 Tb at 2.99–3.25 Å, 7 Ni at 3.04–3.13 Å, 5 Al at 3.07–3.17 Å
   Al: 4 Ni at 2.54–2.67 Å, 2 Al at 2.73 Å, 6 Tb at 3.07–3.17 Å
   Al: 2 Ni at 2.63–2.71 Å, 4 Al at 2.65–2.74 Å, 6 Tb at 3.13–3.20 Å
   Ni: 6 Al at 2.63–2.71 Å, 6 Tb at 3.13–3.20 Å
   Ni: 2 Al at 2.54 Å, 4 Ni at 2.66–2.70 Å, 6 Tb at 2.94–3.08 Å
   Ni: 2 Al at 2.55 Å, 4 Ni at 2.66–2.68 Å, 6 Tb at 2.94–3.08 Å

* * *

# Polymorphs of TbAl (±7 meV/atom)

a) Pbcm, 46.6 Å³ per formula unit, relative energy 0 meV/atom; a = 5.835 Å, b = 11.417 Å, c = 5.591 Å
   Tb (0.159, 0.515, 0.750): 8 Al at 3.06–3.37 Å, 7 Tb at 3.33–3.87 Å
   Tb (0.397, 0.832, 0.750): 8 Al at 3.05–3.51 Å, 7 Tb at 3.33–3.87 Å
   Al (0.925, 0.750, 0.500): 4 Al at 2.72–2.80 Å, 8 Tb at 3.22–3.51 Å
   Al (0.657, 0.598, 0.750): 2 Al at 2.72 Å, 8 Tb at 3.05–3.28 Å
b) Pm-3m, 45.8 Å³ per formula unit, relative energy 12 meV/atom; a = 3.579 Å
   Tb (0.500, 0.500, 0.500): 8 Al at 3.10 Å, 6 Tb at 3.58 Å
   Al (0.000, 0.000, 0.000): 8 Tb at 3.10 Å

* * *

# Polymorphs of MgTb4Al2Fe2O12

a) P1, 253.1 Å³ per formula unit, relative energy 25 meV/atom
   Tb: 7 to 8 O at 2.22–3.23 Å
   Mg: 4 O at 1.87–1.93 Å
   Al: 4 to 5 O at 1.74–1.94 Å
   Fe: 5 to 6 O at 1.98–2.31 Å
   O: 0 to 1 Mg at 1.87–1.93 Å, 0 to 1 Fe at 1.98–2.31 Å, 2 to 3 Tb at 2.22–3.23 Å, 0 to 1 Al at 1.74–1.94 Å
b) P1, 247.7 Å³ per formula unit, relative energy 13 meV/atom
   Tb: 7 to 8 O at 2.22–3.10 Å
   Mg: 4 O at 1.87–2.02 Å
   Al: 5 to 6 O at 1.84–2.31 Å
   Fe: 5 O at 1.95–2.51 Å
   O: 0 to 1 Al at 1.84–2.31 Å, 2 to 3 Tb at 2.22–3.10 Å, 0 to 1 Fe at 1.95–2.51 Å, 0 to 1 Mg at 1.87–2.02 Å
c) P1, 249.0 Å³ per formula unit, relative energy 0 meV/atom
   Tb: 7 to 8 O at 2.21–3.19 Å
   Mg: 6 O at 2.01–2.28 Å
   Al: 5 O at 1.83–2.01 Å
   Fe: 4 to 5 O at 1.92–2.45 Å
   O: 0 to 1 Al at 1.83–2.01 Å, 1 to 3 Tb at 2.21–3.19 Å, 0 to 1 Mg at 2.01–2.28 Å, 0 to 2 Fe at 1.92–2.45 Å